## Relaxed crystal structures (computed, machine-learned potential, ±0.05 eV per atom)

### MgCe
Space group P2 (No. 3), 8 atoms in the conventional cell
Cell: a = 5.876 Å, b = 6.531 Å, c = 6.814 Å, β = 115.16 °
Ce ×2 at 0.6437 0.8634 0.7934; neighbours 7 Mg at 3.38–4.21 Å, 8 Ce at 3.61–4.59 Å
Ce ×1 at 0.5000 0.3855 0.5000; neighbours 8 Mg at 3.45–3.57 Å, 6 Ce at 3.54–3.86 Å
Ce ×1 at 0.0000 0.0836 0.5000; neighbours 8 Mg at 3.43–3.70 Å, 8 Ce at 3.54–4.59 Å
Mg ×2 at 0.1125 0.6055 0.7311; neighbours 3 Mg at 2.85–3.00 Å, 7 Ce at 3.38–3.69 Å
Mg ×1 at 0.5000 0.2993 0.0000; neighbours 4 Mg at 2.94–3.00 Å, 8 Ce at 3.44–4.16 Å
Mg ×1 at 0.0000 0.2936 0.0000; neighbours 4 Mg at 2.94–3.00 Å, 8 Ce at 3.43–4.21 Å
Volume 59.2 Å³ per formula unit, formation energy -0.02 eV per formula unit

### Ga2Te3
Space group C2/m (No. 12), 10 atoms in the conventional cell
Cell: a = 7.366 Å, b = 3.971 Å, c = 9.266 Å, β = 92.82 °
Ga ×4 at 0.2259 0.0000 0.5946; neighbours 2 Ga at 2.68 Å, 3 Te at 2.74–2.86 Å
Te ×2 at 0.0000 0.0000 0.0000; neighbours 4 Te at 3.03 Å
Te ×4 at 0.4543 0.0000 0.2424; neighbours 3 Ga at 2.74–2.86 Å, 2 Te at 3.03 Å
Volume 135.3 Å³ per formula unit, formation energy -0.39 eV per formula unit